Relaxed crystal structure (computed, ±0.03 eV/atom)

### MgB6O16
Space group P2_1 (No. 4), 92 atoms in the conventional cell
Cell: a = 8.931 Å, b = 10.264 Å, c = 12.583 Å, β = 96.69 °
Mg ×2 at 0.7499 0.4850 0.4966; neighbours 6 O at 2.05–2.16 Å
Mg ×2 at 0.2783 0.5194 0.0274; neighbours 6 O at 2.01–2.26 Å
B ×2 at 0.6110 0.3147 0.6810; neighbours 4 O at 1.41–1.50 Å
B ×2 at 0.8885 0.6783 0.3273; neighbours 4 O at 1.41–1.50 Å
B ×2 at 0.7699 0.5176 0.7413; neighbours 4 O at 1.43–1.52 Å
B ×2 at 0.7247 0.4897 0.2486; neighbours 4 O at 1.43–1.51 Å
B ×2 at 0.5024 0.5458 0.6395; neighbours 4 O at 1.41–1.55 Å
B ×2 at 0.9926 0.4417 0.3440; neighbours 4 O at 1.41–1.54 Å
B ×2 at 0.8211 0.3032 0.8119; neighbours 3 O at 1.33–1.48 Å
B ×2 at 0.6934 0.7119 0.1875; neighbours 3 O at 1.32–1.48 Å
B ×2 at 0.3567 0.3458 0.6057; neighbours 3 O at 1.36–1.40 Å
B ×2 at 0.1471 0.6346 0.3903; neighbours 3 O at 1.35–1.39 Å
B ×2 at 0.6108 0.6996 0.7664; neighbours 3 O at 1.33–1.48 Å
B ×2 at 0.8711 0.3065 0.2063; neighbours 3 O at 1.33–1.48 Å
O ×2 at 0.6926 0.3136 0.5835; neighbours 1 O at 1.45 Å, 1 B at 1.50 Å, 1 Mg at 2.16 Å
O ×2 at 0.8014 0.6651 0.4208; neighbours 1 O at 1.44 Å, 1 B at 1.49 Å, 1 Mg at 2.16 Å
O ×2 at 0.8533 0.5390 0.6482; neighbours 1 B at 1.47 Å, 1 Mg at 2.10 Å
O ×2 at 0.6413 0.4602 0.3398; neighbours 1 B at 1.47 Å, 1 Mg at 2.11 Å
O ×2 at 0.5671 0.5817 0.5418; neighbours 1 B at 1.46 Å, 1 Mg at 2.05 Å
O ×2 at 0.9318 0.3955 0.4410; neighbours 1 B at 1.47 Å, 1 Mg at 2.06 Å
O ×2 at 0.9349 0.2250 0.8791; neighbours 1 O at 1.30 Å, 1 B at 1.48 Å
O ×2 at 0.6207 0.7940 0.0993; neighbours 1 O at 1.32 Å, 1 B at 1.48 Å
O ×2 at 0.2294 0.2955 0.5445; neighbours 1 B at 1.40 Å, 1 O at 1.44 Å
O ×2 at 0.2847 0.6779 0.4419; neighbours 1 B at 1.39 Å, 1 O at 1.45 Å
O ×2 at 0.5899 0.8243 0.8217; neighbours 1 O at 1.32 Å, 1 B at 1.48 Å
O ×2 at 0.8811 0.1906 0.1370; neighbours 1 O at 1.32 Å, 1 B at 1.48 Å
O ×2 at 0.5105 0.5657 0.0145; neighbours 1 Mg at 2.15 Å
O ×2 at 0.0465 0.4288 0.9933; neighbours 1 Mg at 2.26 Å
O ×2 at 0.3255 0.4136 0.8923; neighbours 1 O at 1.32 Å, 1 Mg at 2.10 Å
O ×2 at 0.1086 0.6064 0.1034; neighbours 1 O at 1.30 Å, 1 Mg at 2.09 Å
O ×2 at 0.2836 0.3612 0.1223; neighbours 1 O at 1.32 Å, 1 Mg at 2.01 Å
O ×2 at 0.2482 0.6724 0.9233; neighbours 1 O at 1.32 Å, 1 Mg at 2.04 Å
O ×2 at 0.6161 0.4570 0.7073; neighbours 3 B at 1.50–1.55 Å
O ×2 at 0.8809 0.5405 0.2866; neighbours 3 B at 1.50–1.54 Å
O ×2 at 0.4610 0.2687 0.6628; neighbours 2 B at 1.36–1.41 Å
O ×2 at 0.0392 0.7204 0.3518; neighbours 2 B at 1.35–1.41 Å
O ×2 at 0.6976 0.2430 0.7677; neighbours 2 B at 1.33–1.46 Å
O ×2 at 0.8098 0.7624 0.2476; neighbours 2 B at 1.32–1.44 Å
O ×2 at 0.8585 0.4284 0.8113; neighbours 2 B at 1.33–1.44 Å
O ×2 at 0.6448 0.5884 0.1811; neighbours 2 B at 1.34–1.46 Å
O ×2 at 0.7444 0.6418 0.7873; neighbours 2 B at 1.33–1.43 Å
O ×2 at 0.7399 0.3697 0.1936; neighbours 2 B at 1.33–1.43 Å
O ×2 at 0.3694 0.4776 0.6028; neighbours 2 B at 1.36–1.41 Å
O ×2 at 0.1308 0.5030 0.3800; neighbours 2 B at 1.36–1.41 Å
O ×2 at 0.4882 0.6609 0.7044; neighbours 2 B at 1.33–1.45 Å
O ×2 at 0.9964 0.3337 0.2697; neighbours 2 B at 1.33–1.45 Å
Volume 286.4 Å³ per formula unit, formation energy -1.582 eV/atom